# Relaxed crystal structure (computed, machine-learned potential, ±0.05 eV per atom)

ScCoSi
Space group Cmcm (No. 63), 12 atoms in the conventional cell
Cell: a = 3.632 Å, b = 14.175 Å, c = 3.709 Å
Sc ×4 at 0.0000 0.9031 0.7500
Co ×4 at 0.0000 0.5499 0.7500
Si ×4 at 0.5000 0.7471 0.7500
Volume 47.7 Å³ per formula unit, formation energy −0.25 eV per formula unit